Crystal structures (calculated, machine-learned potential, ±1.2 kcal/mol per atom)

Ti3P
Space group P4_2/n (No. 86), 32 atoms in the conventional cell, origin choice 2
Cell: a = 9.937 Å, c = 4.969 Å
Ti ×8 at 0.2791 0.3893 0.4698
Ti ×8 at 0.4298 0.9666 0.7393
Ti ×8 at 0.3334 0.8580 0.2165
P ×8 at 0.7919 0.9563 0.0356
Volume 61.3 Å³ per formula unit, formation energy -82 kcal/mol
Same arrangement of atoms: Nb3Si, Hf3Ge, Y3Sb, Tm3Sb

Ti5P3
Space group Pmmn (No. 59), 16 atoms in the conventional cell, origin choice 2
Cell: a = 5.079 Å, b = 9.636 Å, c = 4.941 Å
Ti ×4 at 0.9983 0.2500 0.6003
Ti ×4 at 0.7500 0.9816 0.8327
Ti ×2 at 0.7500 0.2500 0.0995
P ×2 at 0.7500 0.7500 0.8953
P ×4 at 0.7500 0.0200 0.3351
Volume 120.9 Å³ per formula unit, formation energy -148 kcal/mol

Crystal structure (±0.05 eV/atom)

Ti2P
Space group P-62m (No. 189), 9 atoms in the conventional cell
Cell: a = 6.605 Å, c = 3.487 Å
Ti ×3 at 0.0000 0.2544 0.0000
Ti ×3 at 0.5925 0.0000 0.5000
P ×1 at 0.0000 0.0000 0.5000
P ×2 at 0.6667 0.3333 0.0000
Volume 43.9 Å³ per formula unit, formation energy -1.109 eV/atom
Same arrangement of atoms: Mn2P, Pd2Si